## Crystal structures of Y2SiO5 (calculated, ±5 kJ/mol)

1) C2/c, 106.0 Å³ per formula unit, relative energy 0.0 kJ/mol; a = 14.384 Å, b = 6.715 Å, c = 10.386 Å, β = 122.2 °
   Y (0.536, 0.245, 0.465): 7 O at 2.20–2.59 Å
   Y (0.358, 0.877, 0.165): 7 O at 2.20–3.09 Å
   Si (0.818, 0.910, 0.193): 4 O at 1.61–1.64 Å
   O (0.518, 0.905, 0.397): 4 Y at 2.20–2.36 Å
   O (0.300, 0.569, 0.063): 1 Si at 1.62 Å, 2 Y at 2.27 Å
   O (0.703, 0.853, 0.175): 1 Si at 1.61 Å, 2 Y at 2.27–2.32 Å
   O (0.381, 0.786, 0.680): 1 Si at 1.64 Å, 3 Y at 2.28–2.59 Å
   O (0.410, 0.502, 0.859): 1 Si at 1.63 Å, 3 Y at 2.30–3.09 Å

2) P2_1/c, 98.6 Å³ per formula unit, relative energy 6.4 kJ/mol; a = 9.010 Å, b = 6.846 Å, c = 6.659 Å, β = 106.2 °
   Y (0.377, 0.361, 0.063): 9 O at 2.24–3.12 Å
   Y (0.974, 0.875, 0.267): 7 O at 2.22–2.50 Å
   Si (0.300, 0.588, 0.528): 4 O at 1.59–1.65 Å
   O (0.114, 0.119, 0.440): 4 Y at 2.22–2.30 Å
   O (0.115, 0.866, 0.993): 1 Si at 1.65 Å, 3 Y at 2.35–2.50 Å
   O (0.292, 0.427, 0.341): 1 Si at 1.65 Å, 3 Y at 2.24–2.46 Å
   O (0.605, 0.282, 0.980): 1 Si at 1.59 Å, 3 Y at 2.34–3.12 Å
   O (0.623, 0.952, 0.771): 1 Si at 1.62 Å, 3 Y at 2.31–2.60 Å

3) P2_1/c, 100.9 Å³ per formula unit, relative energy 81.5 kJ/mol; a = 9.056 Å, b = 6.727 Å, c = 6.709 Å, β = 99.0 °
   Y (0.996, 0.238, 0.627): 9 O at 2.22–3.11 Å
   Y (0.339, 0.536, 0.118): 6 O at 2.17–2.43 Å
   Si (0.282, 0.484, 0.609): 4 O at 1.62–1.64 Å
   O (0.104, 0.933, 0.644): 4 Y at 2.17–2.31 Å
   O (0.413, 0.023, 0.304): 1 Si at 1.62 Å, 2 Y at 2.23–2.34 Å
   O (0.239, 0.234, 0.009): 1 Si at 1.63 Å, 3 Y at 2.30–3.11 Å
   O (0.119, 0.546, 0.665): 1 Si at 1.64 Å, 3 Y at 2.27–2.53 Å
   O (0.672, 0.155, 0.042): 1 Si at 1.63 Å, 3 Y at 2.33–2.98 Å


## Crystal structures of Y2Ti2O7 (±7 kJ/mol)

a) Fd-3m, 127.0 Å³ per formula unit, relative energy 0.0 kJ/mol; a = 10.053 Å
   Y: 8 O at 2.18–2.47 Å
   Ti: 6 O at 1.95 Å
   O: 2 to 4 Y at 2.18–2.47 Å, 0 to 2 Ti at 1.95 Å

b) P1, 132.1 Å³ per formula unit, relative energy 130.1 kJ/mol; a = 7.086 Å, b = 7.210 Å, c = 10.399 Å, α = 93.0 °, β = 94.6 °, γ = 91.6 °
   Y: 7 to 8 O at 2.17–3.10 Å
   Ti: 5 to 6 O at 1.75–2.47 Å
   O: 1 to 2 Ti at 1.75–2.47 Å, 1 to 3 Y at 2.17–3.10 Å

c) C2/m, 127.7 Å³ per formula unit, relative energy 40.6 kJ/mol; a = 12.394 Å, b = 7.071 Å, c = 23.701 Å, β = 100.4 °
   Y: 7 to 8 O at 2.12–2.88 Å
   Ti: 6 O at 1.86–2.06 Å
   O: 0 to 2 Ti at 1.86–2.06 Å, 1 to 4 Y at 2.12–2.88 Å


## Crystal structures of Y2TlIn (±3 kJ/mol)

a) Fm-3m, 103.7 Å³ per formula unit, relative energy 0.3 kJ/mol; a = 7.458 Å
   Y (0.250, 0.250, 0.250): 4 In at 3.23 Å, 4 Tl at 3.23 Å, 6 Y at 3.73 Å
   Tl (0.500, 0.000, 0.000): 8 Y at 3.23 Å
   In (0.000, 0.000, 0.000): 8 Y at 3.23 Å

b) Amm2, 103.0 Å³ per formula unit, relative energy 0.0 kJ/mol; a = 3.490 Å, b = 8.416 Å, c = 7.014 Å
   Y (0.000, 0.235, 0.125): 4 In at 3.25 Å, 4 Tl at 3.25 Å, 6 Y at 3.49–4.46 Å
   Tl (0.500, 0.500, 0.896): 1 In at 3.21 Å, 8 Y at 3.25 Å, 2 Tl at 3.49 Å
   In (0.500, 0.500, 0.354): 1 Tl at 3.21 Å, 8 Y at 3.25 Å, 2 In at 3.49 Å